Crystal structures (computed, machine-learned potential, ±3 kJ/mol per atom)

### MnTa2O6
Space group C2/c (No. 15), 144 atoms in the conventional cell
Cell: a = 9.513 Å, b = 34.477 Å, c = 5.106 Å, β = 91.10 °
Ta ×8 at 0.2453 0.6371 0.7564; neighbours 6 O at 1.82–2.21 Å
Ta ×4 at 0.5000 0.5569 0.7500; neighbours 6 O at 1.94–2.05 Å
Ta ×8 at 0.2541 0.9707 0.7551; neighbours 6 O at 1.80–2.28 Å
Ta ×8 at 0.7567 0.8057 0.7431; neighbours 6 O at 1.88–2.13 Å
Ta ×4 at 0.0000 0.7218 0.7500; neighbours 6 O at 1.94–2.06 Å
Mn ×4 at 0.0000 0.5556 0.7500; neighbours 6 O at 2.14–2.19 Å
Mn ×4 at 0.5000 0.8881 0.7500; neighbours 6 O at 2.10–2.20 Å
Mn ×4 at 0.0000 0.8841 0.7500; neighbours 6 O at 2.12–2.35 Å
Mn ×4 at 0.5000 0.7211 0.7500; neighbours 6 O at 2.07–2.26 Å
O ×8 at 0.8491 0.5168 0.9369; neighbours 2 Ta at 1.92–2.04 Å, 1 Mn at 2.19 Å
O ×8 at 0.8538 0.8481 0.9423; neighbours 2 Ta at 1.99 Å, 1 Mn at 2.12 Å
O ×8 at 0.8777 0.6037 0.9017; neighbours 1 Ta at 1.82 Å, 2 Mn at 2.13–2.18 Å
O ×8 at 0.3608 0.6852 0.9399; neighbours 2 Ta at 1.88–2.19 Å, 1 Mn at 2.07 Å
O ×8 at 0.3713 0.5213 0.9177; neighbours 3 Ta at 1.94–2.28 Å
O ×8 at 0.3849 0.6021 0.8950; neighbours 2 Ta at 1.92–2.05 Å, 1 Mn at 2.15 Å
O ×8 at 0.8875 0.9387 0.9231; neighbours 2 Ta at 1.95–1.97 Å, 1 Mn at 2.35 Å
O ×8 at 0.3556 0.8508 0.9284; neighbours 2 Ta at 1.94–2.07 Å, 1 Mn at 2.10 Å
O ×8 at 0.3747 0.9364 0.9016; neighbours 1 Ta at 1.80 Å, 2 Mn at 2.14–2.20 Å
O ×8 at 0.3874 0.7724 0.9226; neighbours 2 Ta at 1.97 Å, 1 Mn at 2.26 Å
O ×8 at 0.8679 0.6871 0.9170; neighbours 3 Ta at 1.94–2.21 Å
O ×8 at 0.8801 0.7668 0.8874; neighbours 2 Ta at 1.92–2.06 Å, 1 Mn at 2.20 Å
Volume 104.7 Å³ per formula unit, formation energy -2529 kJ/mol

### Mn2Ta2O7
Space group Fd-3m (No. 227), 88 atoms in the conventional cell, origin choice 2
Cell: a = 10.227 Å
Ta ×16 at 0.7500 0.0000 0.7500; neighbours 6 O at 1.95 Å
Mn ×16 at 0.7500 0.5000 0.7500; neighbours 8 O at 2.21–2.56 Å
O ×8 at 0.6250 0.6250 0.6250; neighbours 4 Mn at 2.21 Å
O ×48 at 0.6775 0.8750 0.8750; neighbours 2 Ta at 1.95 Å, 2 Mn at 2.56 Å
Volume 133.7 Å³ per formula unit, formation energy -2843 kJ/mol

### Mn4Ta2O9
Space group P1 (No. 1), 90 atoms in the conventional cell
Cell: a = 5.423 Å, b = 5.707 Å, c = 40.938 Å, α = 90.39 °, β = 90.46 °, γ = 118.25 °
Ta: neighbours 6 O at 1.84–2.26 Å, 0 to 1 Mn at 2.76–2.90 Å
Mn: neighbours 4 to 6 O at 1.93–2.69 Å, 0 to 1 Ta at 2.76–2.90 Å
O: neighbours 1 to 2 Ta at 1.84–2.26 Å, 0 to 4 Mn at 1.93–2.69 Å
Volume 186.0 Å³ per formula unit, formation energy -3547 kJ/mol